## Coordination of Mg by F alone, 247 crystal sites (computed, from a machine-learned potential)

4: share 6%. 5: share 11%. 6: share 79%. 7: share 2%. other: share 1%.